Relaxed crystal structure (computed, ±0.04 eV/atom)

### Na2UMo2O10
Space group P2_12_12_1 (No. 19), 60 atoms in the conventional cell
Cell: a = 7.165 Å, b = 11.299 Å, c = 11.996 Å
Na ×4 at 0.5877 0.9374 0.6867; neighbours 5 O at 2.31–2.46 Å
Na ×4 at 0.0687 0.0512 0.9252; neighbours 7 O at 2.33–3.05 Å
U ×4 at 0.8095 0.2561 0.7307; neighbours 7 O at 1.79–2.41 Å
Mo ×4 at 0.3257 0.2116 0.5977; neighbours 4 O at 1.73–1.79 Å
Mo ×4 at 0.0698 0.3310 0.0123; neighbours 4 O at 1.72–1.81 Å
O ×4 at 0.2925 0.2708 0.4623; neighbours 1 Mo at 1.77 Å, 1 U at 2.34 Å
O ×4 at 0.3785 0.7846 0.6121; neighbours 1 Mo at 1.81 Å, 1 U at 2.34 Å, 2 Na at 2.46–2.93 Å
O ×4 at 0.8891 0.4167 0.0621; neighbours 1 Mo at 1.72 Å, 1 Na at 2.33 Å
O ×4 at 0.0969 0.9328 0.0867; neighbours 1 Mo at 1.73 Å, 2 Na at 2.31–2.36 Å
O ×4 at 0.8517 0.4113 0.7117; neighbours 1 U at 1.79 Å, 1 Na at 2.35 Å
O ×4 at 0.9926 0.2044 0.3249; neighbours 1 Mo at 1.79 Å, 1 Na at 2.38 Å, 1 U at 2.41 Å
O ×4 at 0.8890 0.7156 0.8303; neighbours 1 Mo at 1.77 Å, 1 U at 2.33 Å
O ×4 at 0.7329 0.9173 0.5122; neighbours 1 Mo at 1.74 Å, 2 Na at 2.35–2.43 Å
O ×4 at 0.2326 0.5999 0.7483; neighbours 1 U at 1.81 Å, 2 Na at 2.37–3.05 Å
O ×4 at 0.5071 0.2418 0.1156; neighbours 1 Mo at 1.80 Å, 1 U at 2.32 Å, 1 Na at 2.43 Å
Volume 242.8 Å³ per formula unit, formation energy -2.423 eV/atom